## NaMg6Sn polymorphs (computed, from a machine-learned potential, ±7 meV/atom)

1) Amm2, 186.3 Å³ per formula unit, relative energy 0 meV/atom; a = 5.153 Å, b = 6.485 Å, c = 11.147 Å
   Na (0.500, 0.500, 0.167): 2 Sn at 3.19 Å, 10 Mg at 3.20–3.24 Å
   Mg (0.000, 0.245, 0.083): 8 Mg at 3.16–3.31 Å, 2 Sn at 3.18–3.27 Å, 2 Na at 3.20 Å
   Mg (0.000, 0.500, 0.832): 10 Mg at 3.18–3.25 Å, 2 Sn at 3.24 Å
   Mg (0.500, 0.250, 0.917): 8 Mg at 3.17–3.25 Å, 2 Sn at 3.18 Å, 2 Na at 3.22 Å
   Mg (0.500, 0.500, 0.664): 10 Mg at 3.16–3.25 Å, 2 Na at 3.24 Å
   Sn (0.000, 0.500, 0.336): 10 Mg at 3.18–3.27 Å, 2 Na at 3.19 Å
2) Amm2, 186.7 Å³ per formula unit, relative energy 1 meV/atom; a = 5.181 Å, b = 6.411 Å, c = 11.240 Å
   Na (0.500, 0.500, 0.167): 10 Mg at 3.19–3.26 Å, 2 Sn at 3.21 Å
   Mg (0.500, 0.253, 0.415): 8 Mg at 3.16–3.24 Å, 2 Na at 3.21–3.26 Å, 2 Sn at 3.22–3.25 Å
   Mg (0.000, 0.751, 0.083): 2 Sn at 3.18 Å, 8 Mg at 3.19–3.28 Å, 2 Na at 3.19 Å
   Mg (0.000, 0.000, 0.336): 10 Mg at 3.18–3.26 Å, 2 Sn at 3.22 Å
   Mg (0.000, 0.500, 0.337): 10 Mg at 3.16–3.28 Å, 2 Na at 3.22 Å
   Sn (0.500, 0.000, 0.165): 10 Mg at 3.18–3.25 Å, 2 Na at 3.21 Å